## Relaxed crystal structures (computed, machine-learned potential, ±0.7 kcal/mol per atom)

MgZn2TiWO6
Space group P1 (No. 1), 11 atoms in the conventional cell
Cell: a = 5.065 Å, b = 5.161 Å, c = 5.422 Å, α = 103.65 °, β = 116.65 °, γ = 100.23 °
Mg ×1 at 0.1612 0.5229 0.8564; neighbours 6 O at 2.02–2.15 Å
Ti ×1 at 0.8268 0.4668 0.2032; neighbours 6 O at 1.97–2.26 Å, 1 W at 2.56 Å
Zn ×1 at 0.3184 0.0190 0.6837; neighbours 5 O at 2.00–2.15 Å
Zn ×1 at 0.6544 0.9641 0.3979; neighbours 5 O at 2.00–2.11 Å
W ×1 at 0.9843 0.0379 0.0518; neighbours 6 O at 2.06–2.22 Å, 1 Ti at 2.56 Å
O ×1 at 0.7498 0.2490 0.7872; neighbours 2 Zn at 2.04 Å, 1 W at 2.08 Å, 1 Ti at 2.09 Å, 1 Mg at 2.12 Å
O ×1 at 0.1998 0.7687 0.2591; neighbours 2 Zn at 2.04–2.10 Å, 1 Ti at 2.08 Å, 1 W at 2.14 Å, 1 Mg at 2.15 Å
O ×1 at 0.3943 0.2706 0.0829; neighbours 1 Ti at 1.97 Å, 1 Zn at 2.07 Å, 1 W at 2.12 Å, 1 Mg at 2.14 Å
O ×1 at 0.9407 0.7671 0.6424; neighbours 2 Zn at 2.00–2.08 Å, 1 Mg at 2.05 Å, 1 W at 2.22 Å, 1 Ti at 2.26 Å
O ×1 at 0.0492 0.2558 0.4596; neighbours 1 Mg at 2.02 Å, 1 Ti at 2.03 Å, 1 W at 2.07 Å, 2 Zn at 2.11–2.15 Å
O ×1 at 0.6035 0.7613 0.0080; neighbours 1 Zn at 2.00 Å, 1 Mg at 2.03 Å, 1 W at 2.06 Å, 1 Ti at 2.24 Å
Volume 116.3 Å³ per formula unit, formation energy -536 kcal/mol

MgZn2TiWO6
Space group P1 (No. 1), 11 atoms in the conventional cell
Cell: a = 5.158 Å, b = 5.193 Å, c = 5.803 Å, α = 91.22 °, β = 114.90 °, γ = 119.41 °
Mg ×1 at 0.6618 0.3222 0.0260; neighbours 6 O at 2.04–2.12 Å
Ti ×1 at 0.0312 0.5118 0.5806; neighbours 6 O at 1.91–2.28 Å
Zn ×1 at 0.3265 0.1504 0.5288; neighbours 6 O at 2.05–2.14 Å
Zn ×1 at 0.5068 0.7445 0.2979; neighbours 3 O at 1.91 Å
W ×1 at 0.9756 0.9791 0.9916; neighbours 6 O at 2.08–2.21 Å
O ×1 at 0.8240 0.5568 0.7721; neighbours 1 Ti at 1.91 Å, 1 W at 2.10 Å, 1 Mg at 2.11 Å, 1 Zn at 2.13 Å
O ×1 at 0.1209 0.3751 0.2775; neighbours 2 Zn at 1.92–2.14 Å, 1 Mg at 2.06 Å, 1 Ti at 2.18 Å, 1 W at 2.20 Å
O ×1 at 0.1890 0.2530 0.7836; neighbours 1 Ti at 2.05 Å, 1 Zn at 2.05 Å, 1 Mg at 2.07 Å, 1 W at 2.08 Å
O ×1 at 0.4984 0.1067 0.2723; neighbours 2 Zn at 1.91–2.09 Å, 1 Mg at 2.04 Å, 1 W at 2.21 Å, 1 Ti at 2.28 Å
O ×1 at 0.4960 0.9116 0.7682; neighbours 1 Ti at 2.02 Å, 1 Zn at 2.08 Å, 1 W at 2.09 Å, 1 Mg at 2.12 Å
O ×1 at 0.8617 0.7338 0.2765; neighbours 2 Zn at 1.91–2.10 Å, 1 Mg at 2.05 Å, 1 W at 2.21 Å, 1 Ti at 2.23 Å
Volume 117.6 Å³ per formula unit, formation energy -522 kcal/mol

MgY2TiO6
Space group Fm-3m (No. 225), 40 atoms in the conventional cell
Cell: a = 7.609 Å
Y ×8 at 0.2500 0.2500 0.2500; neighbours 12 O at 2.69 Å
Mg ×4 at 0.0000 0.0000 0.0000; neighbours 6 O at 1.92 Å
Ti ×4 at 0.0000 0.5000 0.0000; neighbours 6 O at 1.89 Å
O ×24 at 0.7521 0.5000 0.0000; neighbours 1 Ti at 1.89 Å, 1 Mg at 1.92 Å, 4 Y at 2.69 Å
Volume 110.1 Å³ per formula unit, formation energy -774 kcal/mol